Polymorphs of Mg2Si (computed, machine-learned potential, ±0.5 kcal/mol)

a) Imm2, 59.3 Å³ per formula unit, energy above the lowest 16.5 kcal/mol; a = 5.794 Å, b = 8.302 Å, c = 9.856 Å
   Mg: 4 to 5 Si at 2.63–3.13 Å, 4 to 7 Mg at 2.83–3.37 Å
   Si: 0 to 1 Si at 2.38 Å, 8 to 9 Mg at 2.63–3.13 Å
b) P2_1, 58.2 Å³ per formula unit, energy above the lowest 12.9 kcal/mol; a = 5.137 Å, b = 5.570 Å, c = 8.301 Å, β = 101.7 °
   Mg: 3 to 5 Si at 2.72–3.13 Å, 8 to 10 Mg at 3.06–3.48 Å
   Si: 1 Si at 2.45 Å, 7 to 9 Mg at 2.72–3.13 Å
c) Immm, 59.0 Å³ per formula unit, energy above the lowest 11.2 kcal/mol; a = 4.147 Å, b = 8.638 Å, c = 13.172 Å
   Mg: 4 to 5 Si at 2.56–3.10 Å, 6 to 8 Mg at 2.95–3.34 Å
   Si: 9 Mg at 2.56–3.10 Å
d) P6_3/mmc, 55.6 Å³ per formula unit, energy above the lowest 13.4 kcal/mol; a = 4.583 Å, c = 6.119 Å
   Mg: 5 to 6 Si at 2.65–3.06 Å, 6 to 8 Mg at 3.06 Å
   Si: 11 Mg at 2.65–3.06 Å
e) P-1, 59.1 Å³ per formula unit, energy above the lowest 12.4 kcal/mol; a = 5.758 Å, b = 5.866 Å, c = 7.958 Å, α = 101.1 °, β = 108.9 °, γ = 103.7 °
   Mg: 3 to 4 Si at 2.68–3.13 Å, 8 to 9 Mg at 2.98–3.51 Å
   Si: 1 Si at 2.41–2.45 Å, 7 to 8 Mg at 2.68–3.13 Å
f) P2_1, 61.3 Å³ per formula unit, energy above the lowest 16.1 kcal/mol; a = 6.056 Å, b = 5.832 Å, c = 7.264 Å, β = 107.1 °
   Mg: 3 to 4 Si at 2.69–2.99 Å, 6 to 8 Mg at 3.05–3.50 Å
   Si: 1 Si at 2.53 Å, 6 to 8 Mg at 2.69–2.99 Å
g) Fm-3m, 63.1 Å³ per formula unit, energy above the lowest 0.0 kcal/mol; a = 6.321 Å
   Mg: 4 Si at 2.74 Å, 6 Mg at 3.16 Å
   Si: 8 Mg at 2.74 Å
h) P1, 61.7 Å³ per formula unit, energy above the lowest 18.7 kcal/mol; a = 5.515 Å, b = 6.399 Å, c = 7.631 Å, α = 74.0 °, β = 77.0 °, γ = 75.2 °
   Mg: 2 to 4 Si at 2.69–3.13 Å, 6 to 10 Mg at 3.00–3.46 Å
   Si: 1 to 3 Si at 2.39–2.49 Å, 5 to 7 Mg at 2.69–3.13 Å